## Crystal structure (computed, ±0.7 kcal/mol per atom)

SbN6O9F3
Space group P1 (No. 1), 38 atoms in the conventional cell
Cell: a = 7.035 Å, b = 7.163 Å, c = 11.357 Å, α = 105.91 °, β = 90.09 °, γ = 90.11 °
Sb ×1 at 0.4848 0.1080 0.3019; neighbours 3 F at 1.87–1.90 Å, 3 O at 1.92–2.06 Å
Sb ×1 at 0.9875 0.8924 0.6981; neighbours 3 F at 1.87–1.90 Å, 3 O at 1.92–2.06 Å
N ×1 at 0.8955 0.5372 0.1229; neighbours 1 N at 1.10 Å
N ×1 at 0.4009 0.4623 0.8783; neighbours 1 N at 1.10 Å
N ×1 at 0.0666 0.2112 0.4736; neighbours 1 O at 1.07 Å
N ×1 at 0.5665 0.7901 0.5262; neighbours 1 O at 1.07 Å
N ×1 at 0.3156 0.3423 0.8931; neighbours 1 N at 1.10 Å
N ×1 at 0.8095 0.6556 0.1069; neighbours 1 N at 1.10 Å
N ×1 at 0.0812 0.1781 0.1692; neighbours 1 O at 1.10 Å
N ×1 at 0.5845 0.8218 0.8304; neighbours 1 O at 1.10 Å
N ×1 at 0.8672 0.2936 0.8206; neighbours 3 O at 1.20–1.36 Å
N ×1 at 0.3627 0.7066 0.1792; neighbours 3 O at 1.20–1.36 Å
N ×1 at 0.4785 0.2495 0.5697; neighbours 3 O at 1.21–1.36 Å
N ×1 at 0.9777 0.7498 0.4305; neighbours 3 O at 1.21–1.36 Å
O ×1 at 0.2188 0.1635 0.2984; neighbours 1 Sb at 1.92 Å
O ×1 at 0.7215 0.8362 0.7017; neighbours 1 Sb at 1.92 Å
O ×1 at 0.9514 0.3101 0.4769; neighbours 1 N at 1.07 Å
O ×1 at 0.4517 0.6903 0.5226; neighbours 1 N at 1.07 Å
O ×1 at 0.1602 0.1486 0.0822; neighbours 1 N at 1.10 Å
O ×1 at 0.6634 0.8528 0.9177; neighbours 1 N at 1.10 Å
O ×1 at 0.9753 0.1834 0.7278; neighbours 1 N at 1.36 Å, 1 Sb at 2.02 Å
O ×1 at 0.4719 0.8169 0.2718; neighbours 1 N at 1.36 Å, 1 Sb at 2.02 Å
O ×1 at 0.8686 0.4644 0.8284; neighbours 1 N at 1.20 Å
O ×1 at 0.3639 0.5357 0.1714; neighbours 1 N at 1.20 Å
O ×1 at 0.7838 0.2111 0.8856; neighbours 1 N at 1.22 Å
O ×1 at 0.2787 0.7889 0.1144; neighbours 1 N at 1.22 Å
O ×1 at 0.6326 0.2634 0.6183; neighbours 1 N at 1.21 Å
O ×1 at 0.1318 0.7340 0.3822; neighbours 1 N at 1.21 Å
O ×1 at 0.3485 0.3647 0.5971; neighbours 1 N at 1.22 Å
O ×1 at 0.8461 0.6359 0.4032; neighbours 1 N at 1.22 Å
O ×1 at 0.4453 0.0862 0.4769; neighbours 1 N at 1.36 Å, 1 Sb at 2.06 Å
O ×1 at 0.9467 0.9137 0.5230; neighbours 1 N at 1.36 Å, 1 Sb at 2.06 Å
F ×1 at 0.5363 0.1132 0.1411; neighbours 1 Sb at 1.87 Å
F ×1 at 0.0402 0.8874 0.8589; neighbours 1 Sb at 1.87 Å
F ×1 at 0.5493 0.3715 0.3733; neighbours 1 Sb at 1.89 Å
F ×1 at 0.0510 0.6290 0.6267; neighbours 1 Sb at 1.89 Å
F ×1 at 0.7459 0.0595 0.3224; neighbours 1 Sb at 1.90 Å
F ×1 at 0.2486 0.9413 0.6775; neighbours 1 Sb at 1.90 Å
Volume 275.2 Å³ per formula unit, formation energy −259 kcal/mol